## Crystal structure (computed, ±0.03 eV/atom)

MgGd2S4
Space group Fd-3m (No. 227), 56 atoms in the conventional cell, origin choice 2
Cell: a = 11.162 Å
Gd ×16 at 0.7500 0.5000 0.7500
Mg ×8 at 0.3750 0.3750 0.8750
S ×32 at 0.2536 0.2536 0.2536
Volume 173.8 Å³ per formula unit, formation energy -2.138 eV/atom